# Polymorphs of CeAu4Si2 (computed, machine-learned potential, ±1.1 kcal/mol)

A) P4_2/mmc, 126.9 Å³ per formula unit, relative energy 0.0 kcal/mol
   Ce: 8 Au at 3.24 Å, 8 Si at 3.26 Å, 4 Ce at 4.30 Å
   Ce: 8 Au at 3.24 Å, 8 Si at 3.26 Å, 4 Ce at 4.30 Å
   Si: 1 Si at 2.35 Å, 4 Au at 2.49 Å, 4 Ce at 3.26 Å
   Si: 1 Si at 2.35 Å, 4 Au at 2.48 Å, 4 Ce at 3.26 Å
   Au: 2 Si at 2.49 Å, 8 Au at 2.94–3.04 Å, 2 Ce at 3.24 Å
   Au: 2 Si at 2.48 Å, 8 Au at 2.95–3.04 Å, 2 Ce at 3.24 Å
   Au: 2 Si at 2.49 Å, 8 Au at 2.94–3.04 Å, 2 Ce at 3.24 Å
   Au: 2 Si at 2.49 Å, 8 Au at 2.94–3.04 Å, 2 Ce at 3.24 Å

B) Cmmm, 126.9 Å³ per formula unit, relative energy 0.0 kcal/mol
   Ce: 8 Au at 3.24 Å, 8 Si at 3.26 Å, 4 Ce at 4.29 Å
   Si: 1 Si at 2.35 Å, 4 Au at 2.49 Å, 4 Ce at 3.26 Å
   Au: 2 Si at 2.49 Å, 8 Au at 2.94–3.04 Å, 2 Ce at 3.25 Å
   Au: 2 Si at 2.49 Å, 8 Au at 2.95–3.04 Å, 2 Ce at 3.24 Å